Crystal structures of La2Bi2Ti3O12 (computed, ±12 kJ/mol)

A) Fmm2, 239.2 Å³ per formula unit, relative energy 0.0 kJ/mol; a = 5.409 Å, b = 32.644 Å, c = 5.417 Å
   La: 12 O at 2.51–2.87 Å
   Ti: 6 O at 1.77–2.27 Å
   Bi: 7 O at 2.18–2.91 Å
   O: 0 to 2 Ti at 1.77–2.27 Å, 0 to 4 La at 2.51–2.87 Å, 0 to 4 Bi at 2.18–2.91 Å

B) I4/mmm, 236.0 Å³ per formula unit, relative energy 4.3 kJ/mol; a = 3.813 Å, c = 32.473 Å
   La: 12 O at 2.52–2.87 Å
   Ti: 6 O at 1.76–2.29 Å
   Bi: 8 O at 2.28–2.84 Å
   O: 0 to 2 Ti at 1.76–2.29 Å, 0 to 4 La at 2.52–2.87 Å, 0 to 4 Bi at 2.28–2.84 Å


Crystal structures of La2CdIn (±7 meV/atom)

1) Fm-3m, 119.7 Å³ per formula unit, relative energy 0 meV/atom; a = 7.824 Å
   La (0.250, 0.750, 0.750): 4 In at 3.39 Å, 4 Cd at 3.39 Å, 6 La at 3.91 Å
   Cd (0.500, 0.500, 0.000): 8 La at 3.39 Å
   In (0.500, 0.000, 0.000): 8 La at 3.39 Å

2) Pm, 119.7 Å³ per formula unit, relative energy 5 meV/atom; a = 5.535 Å, b = 3.905 Å, c = 5.537 Å, β = 90.0 °
   La (0.376, 0.500, 0.128): 4 In at 3.38 Å, 4 Cd at 3.38 Å, 6 La at 3.89–3.94 Å
   La (0.874, 0.500, 0.623): 4 Cd at 3.38 Å, 4 In at 3.39 Å, 6 La at 3.89–3.94 Å
   Cd (0.877, 0.000, 0.121): 8 La at 3.38 Å
   In (0.374, 0.000, 0.628): 8 La at 3.38 Å


Crystal structures of La2Ce2O7 (±7 kJ/mol)

a) P2_1, 171.2 Å³ per formula unit, relative energy 80.5 kJ/mol; a = 8.192 Å, b = 5.965 Å, c = 14.257 Å, β = 100.6 °
   La: 7 to 9 O at 2.36–3.38 Å
   Ce: 6 O at 2.13–2.49 Å
   O: 1 to 2 Ce at 2.13–2.49 Å, 1 to 3 La at 2.36–3.38 Å
b) Fd-3m, 172.0 Å³ per formula unit, relative energy 0.0 kJ/mol; a = 11.123 Å
   La: 8 O at 2.41–2.62 Å
   Ce: 6 O at 2.23 Å
   O: 2 to 4 La at 2.41–2.62 Å, 0 to 2 Ce at 2.23 Å